Relaxed crystal structure (calculated, ±1.2 kcal/mol per atom)

RbN3
Space group I4/mcm (No. 140), 16 atoms in the conventional cell
Cell: a = 6.227 Å, c = 7.416 Å
Rb ×4 at 0.0000 0.0000 0.7500; neighbours 16 N at 3.05–3.62 Å
N ×4 at 0.5000 0.0000 0.0000; neighbours 2 N at 1.18 Å, 8 Rb at 3.62 Å
N ×8 at 0.1341 0.6341 0.0000; neighbours 1 N at 1.18 Å, 4 Rb at 3.05 Å
Volume 71.9 Å³ per formula unit, formation energy -3 kcal/mol